# Na2InZP3O12, Z = Ti, Zr and Hf, space group Cc (No. 9) (calculated, machine-learned potential, ±0.7 kcal/mol per atom)

| compound | a (Å) | b (Å) | c (Å) | β (°) | Z–O distance (Å) | formation energy from the elements (kcal/mol) |
| --- | --- | --- | --- | --- | --- | --- |
| Na2InTiP3O12 | 15.089 | 8.727 | 8.809 | 124.2 | 1.86 | -1142 |
| Na2InZrP3O12 | 15.405 | 8.849 | 9.001 | 124.3 | 2.01 | -1194 |
| Na2InHfP3O12 | 15.374 | 8.837 | 8.988 | 124.3 | 2.01 | -1201 |

---

# Na2MgRP2SO12, R = Ti, Zr and Hf, space group Cc (No. 9) (±0.03 eV/atom)

compound       a (Å)   b (Å)  c (Å)  β (°)  volume per formula unit (Å³)  energy of formation (eV/atom)
Na2MgTiP2SO12  14.945  8.659  8.771  125.4  231.3                         -2.562
Na2MgZrP2SO12  15.163  8.851  8.923  124.8  245.9                         -2.665
Na2MgHfP2SO12  15.141  8.830  8.914  124.8  244.7                         -2.681

---

# Na2G, G = O, S and Se, space group Fm-3m (No. 225)

compound  a (Å)  formation energy (eV/atom)
Na2O      5.497  -1.430
Na2S      6.493  -1.284
Na2Se     6.752  -1.268

---

# Na3Q, Q = Tc, Ru, Rh, Ag and Cd, space group P6_3/mmc (No. 194) (±0.05 eV per atom)

compound  a (Å)  c (Å)  formation energy (eV per formula unit)
Na3Tc     6.723  5.495  4.22
Na3Ru     6.495  5.298  3.71
Na3Rh     6.335  5.145  1.88
Na3Ag     6.822  5.388  0.27
Na3Cd     6.990  5.627  -0.01

---

# Na3R, R = Fe, Ru and Os, space group P6_3/mmc (No. 194) (±1.2 kcal/mol per atom)

| compound | a (Å) | c (Å) | volume per formula unit (Å³) | R–Na distance (Å) | formation energy (kcal/mol) |
| --- | --- | --- | --- | --- | --- |
| Na3Fe | 6.824 | 5.502 | 110.9 | 3.33 | 57 |
| Na3Ru | 6.495 | 5.298 | 96.8 | 3.18 | 86 |
| Na3Os | 6.444 | 5.276 | 94.9 | 3.16 | 112 |

---

# Na3QNbSi2PO12, Q = Al, Ga and In, space group Cc (No. 9) (±0.03 eV/atom)

compound,a (Å),b (Å),c (Å),β (°),Q–O distance (Å),energy of formation (eV/atom)
Na3AlNbSi2PO12,15.094,8.780,8.838,125.8,1.80,-2.843
Na3GaNbSi2PO12,15.172,8.846,8.894,125.8,1.84,-2.683
Na3InNbSi2PO12,15.461,8.969,9.026,125.6,1.98,-2.634